## Crystal structures (computed, machine-learned potential, ±1.5 kcal/mol per atom)

### SrAuP
Space group P6_3/mmc (No. 194), 6 atoms in the conventional cell
Cell: a = 4.310 Å, c = 8.373 Å
Sr ×2 at 0.0000 0.0000 0.5000
P ×2 at 0.6667 0.3333 0.7500
Au ×2 at 0.6667 0.3333 0.2500
Volume 67.4 Å³ per formula unit, formation energy -65 kcal/mol
Same arrangement of atoms: LiBaSb, CeCuSi, UCuSi, EuCuP

### PaAu2Pb
Space group Fm-3m (No. 225), 16 atoms in the conventional cell
Cell: a = 7.044 Å
Pa ×4 at 0.0000 0.5000 0.0000
Pb ×4 at 0.5000 0.5000 0.0000
Au ×8 at 0.7500 0.2500 0.2500
Volume 87.4 Å³ per formula unit, formation energy -27 kcal/mol
Same arrangement of atoms: PrAgAu2


## Crystal structures (±1.2 kcal/mol per atom)

### Lu2Au2Sn
Space group P4/mbm (No. 127), 10 atoms in the conventional cell
Cell: a = 7.652 Å, c = 3.689 Å
Lu ×4; neighbours 6 Au at 2.87–2.94 Å, 4 Sn at 3.39 Å, 7 Lu at 3.65–4.02 Å
Sn ×2; neighbours 4 Au at 3.01 Å, 8 Lu at 3.39 Å
Au ×4; neighbours 1 Au at 2.79 Å, 6 Lu at 2.87–2.94 Å, 2 Sn at 3.01 Å
Volume 108.0 Å³ per formula unit, formation energy -98 kcal/mol
Same arrangement of atoms: Tm2Au2Sn, U2Ir2Sn, Zr2Au2In, Tm2Au2In

### Lu2TcAu
Space group Fm-3m (No. 225), 16 atoms in the conventional cell
Cell: a = 6.793 Å
Lu ×8; neighbours 4 Au at 2.94 Å, 4 Tc at 2.94 Å, 6 Lu at 3.40 Å
Tc ×4; neighbours 8 Lu at 2.94 Å, 6 Au at 3.40 Å
Au ×4; neighbours 8 Lu at 2.94 Å, 6 Tc at 3.40 Å
Volume 78.4 Å³ per formula unit, formation energy -37 kcal/mol
Same arrangement of atoms: LiTmTl2, RhAuZn2, Mg2RhPd, LiZrPt2

### Lu5Au2Te2
Space group Cmce (No. 64), 36 atoms in the conventional cell
Cell: a = 15.019 Å, b = 7.729 Å, c = 7.741 Å
Lu ×4; neighbours 4 Au at 3.00–3.02 Å, 2 Te at 3.13 Å, 8 Lu at 3.42 Å
Lu ×16; neighbours 3 Au at 2.87–2.94 Å, 3 Te at 3.11–3.19 Å, 9 Lu at 3.42–4.11 Å
Te ×8; neighbours 7 Lu at 3.11–3.19 Å
Au ×8; neighbours 8 Lu at 2.87–3.02 Å, 1 Au at 2.96 Å
Volume 224.6 Å³ per formula unit, formation energy -221 kcal/mol

### Lu6AuTe2
Space group Pnma (No. 62), 36 atoms in the conventional cell
Cell: a = 20.997 Å, b = 3.970 Å, c = 11.194 Å
Lu ×4; neighbours 2 Au at 2.92 Å, 1 Te at 3.14 Å, 11 Lu at 3.24–3.97 Å
Lu ×4; neighbours 2 Au at 2.88 Å, 3 Te at 3.00–3.08 Å, 10 Lu at 3.34–4.26 Å
Lu ×4; neighbours 4 Te at 2.99–3.23 Å, 10 Lu at 3.38–4.10 Å, 1 Au at 3.51 Å
Lu ×4; neighbours 3 Au at 2.92–3.02 Å, 2 Te at 3.14 Å, 11 Lu at 3.55–4.26 Å
Lu ×4; neighbours 4 Te at 3.06–3.07 Å, 12 Lu at 3.46–4.26 Å
Lu ×4; neighbours 1 Te at 3.06 Å, 12 Lu at 3.20–3.97 Å, 1 Au at 3.36 Å
Te ×4; neighbours 8 Lu at 3.07–3.23 Å
Te ×4; neighbours 7 Lu at 2.99–3.14 Å
Au ×4; neighbours 9 Lu at 2.88–3.51 Å
Volume 233.3 Å³ per formula unit, formation energy -180 kcal/mol

### TmLuAu2
Space group Fm-3m (No. 225), 16 atoms in the conventional cell
Cell: a = 6.988 Å
Tm ×4; neighbours 8 Au at 3.03 Å, 6 Lu at 3.49 Å
Lu ×4; neighbours 8 Au at 3.03 Å, 6 Tm at 3.49 Å
Au ×8; neighbours 4 Tm at 3.03 Å, 4 Lu at 3.03 Å
Volume 85.3 Å³ per formula unit, formation energy -79 kcal/mol
Same arrangement of atoms: MgPmCd2, Be2TiPt, SrAcAu2, NaPrTl2

### MgAu
Space group Pm-3m (No. 221), 2 atoms in the conventional cell
Cell: a = 3.245 Å
Mg ×1; neighbours 8 Au at 2.81 Å, 6 Mg at 3.24 Å
Au ×1; neighbours 8 Mg at 2.81 Å, 6 Au at 3.24 Å
Volume 34.2 Å³ per formula unit, formation energy -25 kcal/mol
Same arrangement of atoms: HfPd, MnNi, CuAl, ScIr

### Mg3Au13
Space group P4mm (No. 99), 16 atoms in the conventional cell
Cell: a = 4.032 Å, c = 16.386 Å
Mg ×1; neighbours 12 Au at 2.84–2.91 Å
Mg ×1; neighbours 12 Au at 2.83–2.89 Å
Mg ×1; neighbours 12 Au at 2.85–2.87 Å
Au ×2; neighbours 8 Au at 2.85 Å, 4 Mg at 2.89–2.91 Å
Au ×2; neighbours 10 Au at 2.85–2.93 Å, 2 Mg at 2.86 Å
Au ×1; neighbours 4 Mg at 2.85 Å, 8 Au at 2.86 Å
Au ×1; neighbours 8 Au at 2.85–2.88 Å, 4 Mg at 2.85 Å
Au ×1; neighbours 12 Au at 2.85–2.93 Å
Au ×1; neighbours 8 Au at 2.85–2.90 Å, 4 Mg at 2.85 Å
Au ×2; neighbours 2 Mg at 2.83 Å, 10 Au at 2.85–2.93 Å
Au ×2; neighbours 4 Mg at 2.84–2.87 Å, 8 Au at 2.85–2.90 Å
Au ×1; neighbours 12 Au at 2.85–2.93 Å
Volume 266.3 Å³ per formula unit, formation energy -102 kcal/mol

### MgAu5
Space group P-62m (No. 189), 6 atoms in the conventional cell
Cell: a = 4.965 Å, c = 4.705 Å
Mg ×1; neighbours 12 Au at 2.87 Å
Au ×2; neighbours 9 Au at 2.87 Å, 3 Mg at 2.87 Å
Au ×3; neighbours 10 Au at 2.84–2.88 Å, 2 Mg at 2.87 Å
Volume 100.5 Å³ per formula unit, formation energy -32 kcal/mol
Same arrangement of atoms: MgCd5, MgY5, MgSn5, MgYb5